Crystal structure (calculated, ±0.03 eV per atom)

### CuC4N2S4O12
Space group P1 (No. 1), 23 atoms in the conventional cell
Cell: a = 7.061 Å, b = 7.289 Å, c = 9.137 Å, α = 105.99 °, β = 106.36 °, γ = 102.34 °
Cu ×1 at 0.0678 0.9756 0.5024; neighbours 6 O at 1.83–2.40 Å
C ×1 at 0.0610 0.9771 0.9895; neighbours 1 O at 1.13 Å
C ×1 at 0.5766 0.0608 0.0611; neighbours 1 O at 1.13 Å
C ×1 at 0.3236 0.5570 0.1261; neighbours 1 O at 1.13 Å
C ×1 at 0.7303 0.4666 0.8637; neighbours 1 O at 1.13 Å
S ×1 at 0.5026 0.7714 0.5343; neighbours 1 O at 1.44 Å, 1 N at 1.54 Å
S ×1 at 0.5811 0.2218 0.4578; neighbours 1 O at 1.45 Å, 1 N at 1.54 Å
S ×1 at 0.1101 0.4959 0.4082; neighbours 1 O at 1.47 Å, 1 N at 1.66 Å, 1 S at 2.30 Å
S ×1 at 0.9865 0.4732 0.6120; neighbours 1 O at 1.47 Å, 1 N at 1.68 Å, 1 S at 2.30 Å
N ×1 at 0.3506 0.5930 0.5451; neighbours 2 S at 1.54–1.66 Å
N ×1 at 0.7428 0.4175 0.4833; neighbours 2 S at 1.54–1.68 Å
O ×1 at 0.7058 0.8355 0.6600; neighbours 1 S at 1.44 Å
O ×1 at 0.3748 0.1951 0.3507; neighbours 1 S at 1.45 Å
O ×1 at 0.0260 0.1239 0.0061; neighbours 1 C at 1.13 Å
O ×1 at 0.5470 0.9285 0.9491; neighbours 1 C at 1.13 Å
O ×1 at 0.2771 0.5664 0.0005; neighbours 1 C at 1.13 Å
O ×1 at 0.7095 0.5204 0.9845; neighbours 1 C at 1.13 Å
O ×1 at 0.0421 0.6459 0.3455; neighbours 1 S at 1.47 Å, 1 Cu at 2.37 Å
O ×1 at 0.0308 0.2926 0.6354; neighbours 1 S at 1.47 Å, 1 Cu at 2.40 Å
O ×1 at 0.1934 0.9404 0.6925; neighbours 1 O at 1.37 Å, 1 Cu at 1.83 Å
O ×1 at 0.9302 0.9963 0.3005; neighbours 1 O at 1.30 Å, 1 Cu at 1.89 Å
O ×1 at 0.3375 0.0413 0.6442; neighbours 1 O at 1.37 Å, 1 Cu at 1.85 Å
O ×1 at 0.7929 0.9039 0.3477; neighbours 1 O at 1.30 Å, 1 Cu at 1.91 Å
Volume 411.6 Å³ per formula unit, formation energy -6.77 eV per formula unit